# Crystal structures (computed, from a machine-learned potential, ±0.7 kcal/mol per atom)

### Ca6Sn5S16
Space group P1 (No. 1), 27 atoms in the conventional cell
Cell: a = 4.291 Å, b = 5.928 Å, c = 27.517 Å, α = 93.90 °, β = 90.15 °, γ = 90.01 °
Ca ×1 at 0.6064 0.4587 0.1004; neighbours 7 S at 2.82–3.15 Å
Ca ×1 at 0.6067 0.4264 0.8824; neighbours 7 S at 2.81–3.08 Å
Ca ×1 at 0.6092 0.3514 0.2532; neighbours 6 S at 2.80–3.08 Å
Ca ×1 at 0.1171 0.3937 0.7094; neighbours 6 S at 2.80–3.20 Å
Ca ×1 at 0.6150 0.7752 0.4430; neighbours 6 S at 2.75–2.93 Å
Ca ×1 at 0.1197 0.2969 0.5574; neighbours 6 S at 2.73–3.25 Å
Sn ×1 at 0.1059 0.9557 0.9721; neighbours 4 S at 2.35–2.52 Å
Sn ×1 at 0.1080 0.9231 0.1860; neighbours 5 S at 2.38–2.68 Å
Sn ×1 at 0.1067 0.9878 0.8094; neighbours 4 S at 2.34–2.51 Å
Sn ×1 at 0.1139 0.3132 0.3900; neighbours 4 S at 2.31–2.51 Å
Sn ×1 at 0.6193 0.8874 0.6124; neighbours 4 S at 2.42–2.45 Å
S ×1 at 0.1063 0.7970 0.0907; neighbours 1 S at 2.10 Å, 1 Sn at 2.68 Å, 2 Ca at 2.96 Å
S ×1 at 0.1074 0.3169 0.9422; neighbours 1 Sn at 2.35 Å, 2 Ca at 2.81 Å
S ×1 at 0.1094 0.0627 0.2694; neighbours 1 Sn at 2.38 Å, 2 Ca at 2.80 Å
S ×1 at 0.1108 0.8818 0.7258; neighbours 1 Sn at 2.34 Å, 2 Ca at 2.90–3.10 Å
S ×1 at 0.1155 0.5002 0.4712; neighbours 1 Sn at 2.43 Å, 3 Ca at 2.73–2.83 Å
S ×1 at 0.6191 0.0275 0.5308; neighbours 1 Sn at 2.45 Å, 3 Ca at 2.74 Å
S ×1 at 0.1141 0.9230 0.3907; neighbours 1 Sn at 2.31 Å, 2 Ca at 2.76 Å
S ×1 at 0.1193 0.6947 0.6173; neighbours 2 Sn at 2.44 Å, 2 Ca at 2.78–3.20 Å
S ×1 at 0.6165 0.2774 0.6450; neighbours 1 Sn at 2.42 Å, 4 Ca at 2.84–3.25 Å
S ×1 at 0.6133 0.4586 0.3564; neighbours 2 Sn at 2.51 Å, 2 Ca at 2.87–2.93 Å
S ×1 at 0.1078 0.5206 0.1842; neighbours 1 Sn at 2.38 Å, 4 Ca at 3.08–3.15 Å
S ×1 at 0.6076 0.9152 0.8531; neighbours 2 Sn at 2.51 Å, 2 Ca at 3.06–3.08 Å
S ×1 at 0.1058 0.3994 0.8112; neighbours 1 Sn at 2.44 Å, 3 Ca at 2.80–2.90 Å
S ×1 at 0.6076 0.1000 0.1629; neighbours 2 Sn at 2.49 Å, 2 Ca at 2.81 Å
S ×1 at 0.1061 0.1112 0.0597; neighbours 1 S at 2.10 Å, 1 Sn at 2.52 Å, 2 Ca at 3.13 Å
S ×1 at 0.6059 0.7443 0.9738; neighbours 2 Sn at 2.49 Å, 1 Ca at 3.04 Å
Volume 698.4 Å³ per formula unit, formation energy -724 kcal/mol

### CaSnS3
Space group C2 (No. 5), 120 atoms in the conventional cell
Cell: a = 31.182 Å, b = 6.956 Å, c = 15.222 Å, β = 112.38 °
Ca ×4 at 0.1052 0.4314 0.2517; neighbours 6 S at 2.79–2.97 Å
Ca ×4 at 0.2431 0.5194 0.9218; neighbours 8 S at 2.87–3.59 Å
Ca ×4 at 0.2563 0.0190 0.7357; neighbours 8 S at 2.82–3.49 Å
Ca ×4 at 0.3730 0.3852 0.9041; neighbours 6 S at 2.81–2.97 Å
Ca ×4 at 0.1239 0.2837 0.5781; neighbours 7 S at 2.73–3.39 Å
Ca ×2 at 0.5000 0.1750 0.5000; neighbours 8 S at 2.84–3.41 Å
Ca ×2 at 0.5000 0.7849 0.0000; neighbours 8 S at 2.91–3.08 Å
Sn ×4 at 0.4895 0.8366 0.2767; neighbours 4 S at 2.60–3.09 Å
Sn ×4 at 0.4970 0.3917 0.8265; neighbours 4 S at 2.34–2.42 Å
Sn ×4 at 0.0923 0.8269 0.4169; neighbours 4 S at 2.58–3.00 Å
Sn ×4 at 0.3426 0.8852 0.9616; neighbours 4 S at 2.35–2.41 Å
Sn ×4 at 0.0953 0.8249 0.7313; neighbours 4 S at 2.58–2.92 Å
Sn ×4 at 0.2923 0.4549 0.5763; neighbours 4 S at 2.34–2.49 Å
S ×4 at 0.0715 0.4569 0.4073; neighbours 2 Sn at 2.65–2.71 Å, 3 Ca at 2.76–3.41 Å
S ×4 at 0.0038 0.9072 0.3327; neighbours 4 Sn at 2.42–3.09 Å, 1 Ca at 3.06 Å
S ×4 at 0.4318 0.9905 0.3423; neighbours 2 Sn at 2.58–2.60 Å, 2 Ca at 2.84–2.86 Å
S ×4 at 0.4319 0.5755 0.8236; neighbours 1 Sn at 2.39 Å, 3 Ca at 2.79–3.08 Å
S ×4 at 0.0604 0.0627 0.9320; neighbours 1 Sn at 2.34 Å, 2 Ca at 2.85–2.91 Å
S ×4 at 0.4877 0.0586 0.8467; neighbours 2 Sn at 2.37–2.73 Å, 2 Ca at 2.85–2.92 Å
S ×4 at 0.2071 0.4350 0.5019; neighbours 1 S at 2.08 Å, 1 Sn at 2.46 Å, 1 Ca at 3.39 Å
S ×4 at 0.0735 0.9463 0.5591; neighbours 2 Sn at 2.58 Å, 2 Ca at 2.78–2.84 Å
S ×4 at 0.1849 0.9664 0.5534; neighbours 2 Sn at 2.34–3.00 Å, 2 Ca at 2.84–3.03 Å
S ×4 at 0.3082 0.6830 0.8247; neighbours 1 Sn at 2.40 Å, 3 Ca at 2.82–3.14 Å
S ×4 at 0.4095 0.0114 0.9426; neighbours 1 Sn at 2.38 Å, 3 Ca at 2.81–3.05 Å
S ×4 at 0.2968 0.1751 0.9347; neighbours 1 Sn at 2.41 Å, 4 Ca at 2.89–3.09 Å
S ×4 at 0.1876 0.7825 0.7686; neighbours 1 S at 2.09 Å, 1 Sn at 2.73 Å, 2 Ca at 2.89–2.95 Å
S ×4 at 0.1807 0.2149 0.9311; neighbours 1 Sn at 2.35 Å, 2 Ca at 2.91 Å
S ×4 at 0.2003 0.3321 0.7416; neighbours 1 S at 2.08 Å, 3 Ca at 2.73–2.87 Å
S ×4 at 0.1943 0.5902 0.6691; neighbours 2 S at 2.08 Å, 3 Ca at 3.00–3.59 Å
S ×4 at 0.3022 0.7986 0.6256; neighbours 1 S at 2.08 Å, 1 Sn at 2.49 Å, 2 Ca at 2.93–3.00 Å
S ×4 at 0.3263 0.2480 0.7090; neighbours 1 Sn at 2.38 Å, 3 Ca at 2.85–2.97 Å
Volume 127.2 Å³ per formula unit, formation energy -127 kcal/mol